Relaxed crystal structure (calculated, ±0.7 kcal/mol per atom)

BaNiHo2O5
Space group Immm (No. 71), 18 atoms in the conventional cell
Cell: a = 3.756 Å, b = 5.715 Å, c = 11.257 Å
Ba ×2 at 0.5000 0.5000 0.0000
Ho ×4 at 0.0000 0.5000 0.2973
Ni ×2 at 0.0000 0.0000 0.0000
O ×2 at 0.5000 0.0000 0.0000
O ×8 at 0.0000 0.7599 0.1493
Volume 120.8 Å³ per formula unit, formation energy -649 kcal/mol